## KMnH5S2O10 polymorphs (computed, machine-learned potential, ±12 kJ/mol)

A) P1, 210.5 Å³ per formula unit, energy above the lowest 0.0 kJ/mol; a = 4.642 Å, b = 5.831 Å, c = 8.214 Å, α = 103.0 °, β = 99.8 °, γ = 96.9 °
   K: 10 O at 2.66–3.46 Å
   Mn: 6 O at 2.12–2.20 Å
   H: 1 O at 0.97–1.03 Å
   S: 4 O at 1.45–1.55 Å
   O: 0 to 2 H at 0.97–1.03 Å, 0 to 1 Mn at 2.12–2.20 Å, 0 to 2 K at 2.66–3.46 Å, 0 to 1 S at 1.45–1.55 Å

B) P1, 238.5 Å³ per formula unit, energy above the lowest 1102.2 kJ/mol; a = 6.392 Å, b = 6.620 Å, c = 7.201 Å, α = 72.0 °, β = 64.0 °, γ = 61.4 °
   K: 8 O at 2.68–3.11 Å
   Mn: 5 O at 1.85–2.07 Å, 1 S at 2.33 Å
   H: 1 O at 0.97–1.00 Å
   S: 3 O at 1.47–1.86 Å, 0 to 1 Mn at 2.33 Å
   O: 0 to 2 H at 0.97–1.00 Å, 0 to 1 Mn at 1.85–2.07 Å, 0 to 1 K at 2.68–3.11 Å, 0 to 1 S at 1.47–1.86 Å, 0 to 1 O at 1.44 Å

---

## KMnN polymorphs (±7 meV/atom)

1) Pnma, 62.8 Å³ per formula unit, relative energy 0 meV/atom
   K: 4 N at 2.87–3.45 Å
   Mn: 3 N at 1.91–2.03 Å, 2 Mn at 2.49 Å
   N: 3 Mn at 1.91–2.03 Å, 4 K at 2.87–3.45 Å
2) P4/mmm, 66.1 Å³ per formula unit, relative energy 167 meV/atom
   K: 4 N at 3.01 Å
   Mn: 2 N at 1.83 Å
   N: 2 Mn at 1.83 Å, 4 K at 3.01 Å

---

## KMo4O8 polymorphs

a) P4/n, 149.6 Å³ per formula unit, relative energy 2 meV/atom; a = 10.221 Å, c = 5.729 Å
   K: 12 O at 2.64–3.43 Å
   Mo: 6 O at 1.93–2.12 Å, 2 to 3 Mo at 2.51–2.75 Å
   O: 3 Mo at 1.93–2.12 Å, 1 to 2 K at 2.64–3.43 Å
b) P2/c, 149.5 Å³ per formula unit, relative energy 0 meV/atom; a = 10.182 Å, b = 5.736 Å, c = 14.403 Å, β = 134.7 °
   K: 12 O at 2.61–3.44 Å
   Mo: 6 O at 1.89–2.15 Å, 2 to 3 Mo at 2.51–2.86 Å
   O: 3 Mo at 1.89–2.15 Å, 1 to 2 K at 2.61–3.44 Å
c) P2/c, 146.9 Å³ per formula unit, relative energy 18 meV/atom; a = 9.997 Å, b = 5.733 Å, c = 14.229 Å, β = 133.9 °
   K: 12 O at 2.63–3.47 Å
   Mo: 6 O at 1.90–2.12 Å, 2 to 3 Mo at 2.50–2.85 Å
   O: 3 Mo at 1.90–2.12 Å, 1 to 2 K at 2.63–3.47 Å